# Relaxed crystal structure (computed, from a machine-learned potential, ±5 kJ/mol per atom)

### SmZnTl
Space group P6_3mc (No. 186), 6 atoms in the conventional cell
Cell: a = 4.664 Å, c = 7.424 Å
Sm ×2 at 0.0000 0.0000 0.5059; neighbours 6 Zn at 3.09–3.47 Å, 6 Tl at 3.16–3.39 Å, 8 Sm at 3.71–4.66 Å
Tl ×2 at 0.3333 0.6667 0.2834; neighbours 4 Zn at 2.75–3.17 Å, 6 Sm at 3.16–3.39 Å
Zn ×2 at 0.3333 0.6667 0.7108; neighbours 4 Tl at 2.75–3.17 Å, 6 Sm at 3.09–3.47 Å
Volume 69.9 Å³ per formula unit, formation energy -151 kJ/mol

# Relaxed crystal structure (±0.05 eV/atom)

SmTm3
Space group P6_3/mmc (No. 194), 8 atoms in the conventional cell
Cell: a = 7.073 Å, c = 5.622 Å
Sm ×2 at 0.3333 0.6667 0.7500; neighbours 12 Tm at 3.48–3.54 Å
Tm ×6 at 0.1656 0.3312 0.2500; neighbours 8 Tm at 3.47–3.56 Å, 4 Sm at 3.48–3.54 Å
Volume 121.8 Å³ per formula unit, formation energy 0.004 eV/atom
Same arrangement of atoms: K3Ti, Sc3As, BaCa3, Ti3In